Relaxed crystal structures (computed, ±0.03 eV/atom)

### NdEuFeZrO6
Space group F-43m (No. 216), 40 atoms in the conventional cell
Cell: a = 7.993 Å
Nd ×4; neighbours 12 O at 2.83 Å
Eu ×4; neighbours 12 O at 2.83 Å
Zr ×4; neighbours 6 O at 2.04 Å
Fe ×4; neighbours 6 O at 1.96 Å
O ×24; neighbours 1 Fe at 1.96 Å, 1 Zr at 2.04 Å, 2 Nd at 2.83 Å, 2 Eu at 2.83 Å
Volume 127.7 Å³ per formula unit, formation energy -3.069 eV/atom

### EuFeO3
Space group Pnma (No. 62), 20 atoms in the conventional cell
Cell: a = 5.601 Å, b = 7.640 Å, c = 5.346 Å
Eu ×4; neighbours 9 O at 2.28–3.18 Å
Fe ×4; neighbours 6 O at 1.99–2.03 Å
O ×4; neighbours 2 Fe at 1.99 Å, 3 Eu at 2.28–3.18 Å
O ×8; neighbours 2 Fe at 2.01–2.03 Å, 3 Eu at 2.31–2.68 Å
Volume 57.2 Å³ per formula unit, formation energy -2.636 eV/atom

### Eu3Fe5O12
Space group Ia-3d (No. 230), 160 atoms in the conventional cell
Cell: a = 12.449 Å
Eu ×24; neighbours 8 O at 2.38–2.47 Å
Fe ×24; neighbours 4 O at 1.87 Å
Fe ×16; neighbours 6 O at 2.02 Å
O ×96; neighbours 2 Fe at 1.87–2.02 Å, 2 Eu at 2.38–2.47 Å
Volume 241.2 Å³ per formula unit, formation energy -2.411 eV/atom

### Eu3FeO6
Space group Cmc2_1 (No. 36), 40 atoms in the conventional cell
Cell: a = 8.973 Å, b = 11.265 Å, c = 5.495 Å
Eu ×8; neighbours 7 O at 2.23–2.59 Å
Eu ×4; neighbours 7 O at 2.30–2.46 Å
Fe ×4; neighbours 4 O at 1.88 Å
O ×8; neighbours 4 Eu at 2.23–2.33 Å
O ×8; neighbours 1 Fe at 1.89 Å, 3 Eu at 2.31–2.46 Å
O ×4; neighbours 1 Fe at 1.89 Å, 4 Eu at 2.57–2.59 Å
O ×4; neighbours 1 Fe at 1.88 Å, 3 Eu at 2.38–2.41 Å
Volume 138.9 Å³ per formula unit, formation energy -3.038 eV/atom

Relaxed crystal structure (±0.03 eV per atom)

### EuFeO3
Space group Pm-3m (No. 221), 5 atoms in the conventional cell
Cell: a = 3.830 Å
Eu ×1; neighbours 12 O at 2.71 Å
Fe ×1; neighbours 6 O at 1.92 Å
O ×3; neighbours 2 Fe at 1.92 Å, 4 Eu at 2.71 Å
Volume 56.2 Å³ per formula unit, formation energy -12.15 eV per formula unit